## Polymorphs of NaTaO3 (computed, machine-learned potential, ±3 kJ/mol)

1) Fd-3m, 69.7 Å³ per formula unit, energy above the lowest 52.5 kJ/mol; a = 10.371 Å
   Na: 6 O at 2.62 Å
   Ta: 6 O at 1.97 Å
   O: 2 Ta at 1.97 Å, 2 Na at 2.62 Å

2) P4/mbm, 58.9 Å³ per formula unit, energy above the lowest 3.5 kJ/mol; a = 5.463 Å, c = 3.944 Å
   Na: 8 O at 2.50–2.73 Å
   Ta: 6 O at 1.97 Å
   O: 2 Ta at 1.97 Å, 2 to 4 Na at 2.50–2.73 Å

3) Pnma, 58.0 Å³ per formula unit, energy above the lowest 0.0 kJ/mol; a = 5.504 Å, b = 7.752 Å, c = 5.439 Å
   Na: 9 O at 2.38–2.99 Å
   Ta: 6 O at 1.98 Å
   O: 2 Ta at 1.98 Å, 3 Na at 2.38–2.99 Å

4) P1, 69.1 Å³ per formula unit, energy above the lowest 60.4 kJ/mol; a = 7.347 Å, b = 7.376 Å, c = 12.231 Å, α = 90.2 °, β = 104.4 °, γ = 119.5 °
   Na: 4 to 8 O at 2.20–3.05 Å
   Ta: 5 to 6 O at 1.82–2.50 Å
   O: 1 to 3 Ta at 1.82–2.50 Å, 1 to 3 Na at 2.20–3.05 Å

5) Cmcm, 58.4 Å³ per formula unit, energy above the lowest 1.2 kJ/mol; a = 7.698 Å, b = 7.781 Å, c = 7.794 Å
   Na: 10 O at 2.37–2.99 Å
   Ta: 6 O at 1.97 Å
   O: 2 Ta at 1.97 Å, 3 to 4 Na at 2.37–2.99 Å

6) P1, 68.3 Å³ per formula unit, energy above the lowest 142.2 kJ/mol; a = 7.239 Å, b = 7.272 Å, c = 12.377 Å, α = 76.7 °, β = 76.8 °, γ = 60.4 °
   Na: 4 to 8 O at 2.18–3.00 Å
   Ta: 5 to 7 O at 1.81–2.28 Å, 0 to 1 Ta at 2.86 Å
   O: 1 to 2 Ta at 1.81–2.28 Å, 1 to 3 Na at 2.18–3.00 Å, 0 to 1 O at 1.49 Å

7) Pm-3m, 60.9 Å³ per formula unit, energy above the lowest 11.7 kJ/mol; a = 3.933 Å
   Na: 12 O at 2.78 Å
   Ta: 6 O at 1.97 Å
   O: 2 Ta at 1.97 Å, 4 Na at 2.78 Å


## Polymorphs of NaTb3

a) Fm-3m, 125.9 Å³ per formula unit, energy above the lowest 13.1 kJ/mol; a = 7.957 Å
   Na (0.500, 0.000, 0.500): 14 Tb at 3.45–3.98 Å
   Tb (0.250, 0.750, 0.750): 10 Tb at 3.45–3.98 Å, 4 Na at 3.45 Å
   Tb (0.500, 0.500, 0.500): 8 Tb at 3.45 Å, 6 Na at 3.98 Å

b) P6_3/mmc, 127.6 Å³ per formula unit, energy above the lowest 0.0 kJ/mol; a = 7.140 Å, c = 5.782 Å
   Na (0.667, 0.333, 0.250): 12 Tb at 3.57 Å
   Tb (0.164, 0.836, 0.250): 8 Tb at 3.51–3.63 Å, 4 Na at 3.57 Å


## Polymorphs of NaTbMnWO6 (±7 meV/atom)

a) P2_1, 118.5 Å³ per formula unit, energy above the lowest 0 meV/atom
   Na: 8 O at 2.30–2.94 Å
   Tb: 8 O at 2.26–2.54 Å
   Mn: 6 O at 2.12–2.24 Å
   W: 6 O at 1.82–2.09 Å
   O: 1 W at 1.82–2.09 Å, 1 Mn at 2.12–2.24 Å, 0 to 2 Na at 2.30–2.94 Å, 0 to 2 Tb at 2.26–2.54 Å
b) F-43m, 121.1 Å³ per formula unit, energy above the lowest 264 meV/atom
   Na: 12 O at 2.78 Å
   Tb: 12 O at 2.78 Å
   Mn: 6 O at 2.04 Å
   W: 6 O at 1.89 Å
   O: 1 W at 1.89 Å, 1 Mn at 2.04 Å, 2 Na at 2.78 Å, 2 Tb at 2.78 Å


## Polymorphs of NaTbSi2O6 (±1.5 kcal/mol)

a) P-1, 140.8 Å³ per formula unit, energy above the lowest 0.7 kcal/mol
   Na: 5 to 6 O at 2.27–2.63 Å
   Tb: 6 to 8 O at 2.22–3.23 Å
   Si: 4 O at 1.59–1.65 Å
   O: 1 to 2 Si at 1.59–1.65 Å, 0 to 2 Tb at 2.22–3.23 Å, 0 to 2 Na at 2.27–2.63 Å

b) P2_1/c, 133.2 Å³ per formula unit, energy above the lowest 0.0 kcal/mol
   Na: 6 O at 2.31–3.04 Å
   Tb: 7 O at 2.24–2.50 Å
   Si: 4 O at 1.58–1.64 Å
   O: 1 to 2 Si at 1.58–1.64 Å, 0 to 2 Na at 2.31–3.04 Å, 0 to 2 Tb at 2.24–2.50 Å


## Polymorphs of NaTi2O3 (±7 meV/atom)

a) P-3m1, 61.3 Å³ per formula unit, energy above the lowest 0 meV/atom; a = 3.033 Å, c = 7.697 Å
   Na (0.000, 0.000, 0.500): 6 O at 2.36 Å
   Ti (0.333, 0.667, 0.150): 6 O at 2.08–2.10 Å, 3 Ti at 2.90 Å
   O (0.333, 0.667, 0.705): 3 Ti at 2.08 Å, 3 Na at 2.36 Å
   O (0.000, 0.000, 0.000): 6 Ti at 2.10 Å

b) P6_3/mcm, 58.5 Å³ per formula unit, energy above the lowest 5 meV/atom; a = 5.087 Å, c = 10.440 Å
   Na (0.667, 0.333, 0.000): 6 O at 2.20 Å
   Ti (0.660, 0.660, 0.250): 6 O at 2.10–2.17 Å
   Ti (0.000, 0.000, 0.000): 6 O at 2.09 Å
   O (0.685, 0.685, 0.628): 4 Ti at 2.09–2.17 Å, 2 Na at 2.20 Å


## Polymorphs of NaTi4O8

A) P1, 140.0 Å³ per formula unit, relative energy 32 meV/atom; a = 5.968 Å, b = 7.009 Å, c = 10.279 Å, α = 101.4 °, β = 91.2 °, γ = 94.2 °
   Na: 7 O at 2.00–3.03 Å
   Ti: 6 O at 1.86–2.26 Å, 0 to 1 Ti at 2.82–2.88 Å
   O: 3 Ti at 1.86–2.26 Å, 0 to 2 Na at 2.00–3.03 Å
B) P2_1/c, 156.1 Å³ per formula unit, relative energy 0 meV/atom; a = 5.876 Å, b = 11.238 Å, c = 11.106 Å, β = 121.6 °
   Na: 5 O at 2.23–3.02 Å
   Ti: 6 O at 1.82–2.12 Å, 0 to 1 Ti at 2.84 Å
   O: 2 to 4 Ti at 1.82–2.12 Å, 0 to 2 Na at 2.23–3.02 Å